# Relaxed crystal structure (computed, ±1.2 kcal/mol per atom)

### BaAlGe
Space group P-6m2 (No. 187), 3 atoms in the conventional cell
Cell: a = 4.333 Å, c = 5.112 Å
Ba ×1 at 0.6667 0.3333 0.0000; neighbours 6 Al at 3.58 Å, 6 Ge at 3.58 Å, 8 Ba at 4.33–5.11 Å
Al ×1 at 0.3333 0.6667 0.5000; neighbours 3 Ge at 2.50 Å, 6 Ba at 3.58 Å
Ge ×1 at 0.0000 0.0000 0.5000; neighbours 3 Al at 2.50 Å, 6 Ba at 3.58 Å
Volume 83.1 Å³ per formula unit, formation energy -39 kcal/mol
Same arrangement of atoms: SrGaSi

---

# Relaxed crystal structures (±5 kJ/mol per atom)

### Ba7Al4Ge9
Space group Fmm2 (No. 42), 80 atoms in the conventional cell
Cell: a = 10.271 Å, b = 25.580 Å, c = 8.614 Å
Ba ×4 at 0.5000 0.0000 0.8755
Ba ×16 at 0.2240 0.3970 0.2098
Ba ×8 at 0.2500 0.2500 0.4540
Al ×8 at 0.5000 0.2006 0.7111
Al ×8 at 0.5000 0.4390 0.0056
Ge ×8 at 0.5000 0.3566 0.4419
Ge ×8 at 0.5000 0.2026 0.1941
Ge ×8 at 0.1917 0.0000 0.9819
Ge ×8 at 0.5000 0.3437 0.9595
Ge ×4 at 0.5000 0.0000 0.2632
Volume 565.8 Å³ per formula unit, formation energy -1150 kJ/mol

### Ba2AlH7
Space group C2/c (No. 15), 80 atoms in the conventional cell
Cell: a = 14.079 Å, b = 10.096 Å, c = 8.433 Å, β = 114.81 °
Ba ×8 at 0.4071 0.6643 0.4816
Ba ×8 at 0.6434 0.9255 0.4769
Al ×8 at 0.8237 0.1444 0.7988
H ×8 at 0.7504 0.1452 0.5761
H ×8 at 0.3983 0.7810 0.7784
H ×8 at 0.7336 0.2471 0.8262
H ×8 at 0.3993 0.6511 0.0240
H ×8 at 0.7579 0.0037 0.8142
H ×8 at 0.9184 0.0433 0.7819
H ×8 at 0.5574 0.8969 0.1251
Volume 136.0 Å³ per formula unit, formation energy -497 kJ/mol

### BaAlH5
Space group Pna2_1 (No. 33), 28 atoms in the conventional cell
Cell: a = 9.096 Å, b = 6.958 Å, c = 5.016 Å
Ba ×4 at 0.8127 0.3466 0.2530
Al ×4 at 0.4597 0.6534 0.2292
H ×4 at 0.4913 0.5534 0.9066
H ×4 at 0.9157 0.6571 0.0226
H ×4 at 0.9227 0.7117 0.5044
H ×4 at 0.1426 0.8042 0.2337
H ×4 at 0.7932 0.9579 0.2175
Volume 79.4 Å³ per formula unit, formation energy -290 kJ/mol

### LiBaAl3H2P2O14
Space group P1 (No. 1), 23 atoms in the conventional cell
Cell: a = 6.466 Å, b = 7.093 Å, c = 7.328 Å, α = 62.75 °, β = 66.40 °, γ = 64.76 °
Ba ×1 at 0.8919 0.0752 0.0010
Li ×1 at 0.3368 0.6807 0.1536
Al ×1 at 0.9837 0.5033 0.4988
Al ×1 at 0.4785 0.9982 0.5188
Al ×1 at 0.9919 0.9995 0.5005
P ×1 at 0.7230 0.6859 0.8723
P ×1 at 0.2629 0.3140 0.1301
H ×1 at 0.6677 0.2886 0.3634
H ×1 at 0.3022 0.7052 0.6607
O ×1 at 0.6577 0.5811 0.1102
O ×1 at 0.3520 0.4002 0.8962
O ×1 at 0.8548 0.5039 0.7699
O ×1 at 0.1374 0.5084 0.2234
O ×1 at 0.8780 0.8377 0.7882
O ×1 at 0.4895 0.8311 0.8011
O ×1 at 0.4696 0.1610 0.2381
O ×1 at 0.0963 0.1710 0.2139
O ×1 at 0.6810 0.1464 0.4785
O ×1 at 0.2974 0.8421 0.5374
O ×1 at 0.1950 0.2195 0.6103
O ×1 at 0.9700 0.2220 0.5882
O ×1 at 0.0124 0.7889 0.3946
O ×1 at 0.7760 0.7832 0.4013
Volume 261.3 Å³ per formula unit, formation energy -5518 kJ/mol